Crystal structure (calculated, ±1.2 kcal/mol per atom)

### Dy2Ti3Si4
Space group P4_12_12 (No. 92), 36 atoms in the conventional cell
Cell: a = 7.011 Å, c = 12.896 Å
Dy ×8; neighbours 7 Si at 2.81–3.10 Å, 8 Ti at 3.27–3.75 Å, 3 Dy at 3.46–3.59 Å
Ti ×8; neighbours 6 Si at 2.56–2.71 Å, 4 Ti at 3.02–3.60 Å, 6 Dy at 3.35–3.75 Å
Ti ×4; neighbours 6 Si at 2.68–2.79 Å, 4 Ti at 3.02 Å, 4 Dy at 3.27–3.31 Å
Si ×8; neighbours 1 Si at 2.50 Å, 5 Ti at 2.56–2.76 Å, 3 Dy at 2.85–2.95 Å
Si ×8; neighbours 1 Si at 2.50 Å, 4 Ti at 2.59–2.79 Å, 4 Dy at 2.81–3.10 Å
Volume 158.5 Å³ per formula unit, formation energy -174 kcal/mol
Same arrangement of atoms: Ho2Ti3Si4, Tb2Hf3Si4, Er2Ti3Si4, Tb2Ti3Si4